Crystal structures (computed, from a machine-learned potential, ±0.05 eV/atom)

CaSnS3
Space group P2_1/c (No. 14), 40 atoms in the conventional cell
Cell: a = 8.871 Å, b = 7.601 Å, c = 16.488 Å, β = 111.03 °
Ca ×4 at 0.2380 0.5323 0.6313; neighbours 6 S at 2.80–2.99 Å
Ca ×4 at 0.2738 0.3931 0.3776; neighbours 7 S at 2.76–3.26 Å
Sn ×4 at 0.3522 0.0775 0.5892; neighbours 4 S at 2.31–2.45 Å
Sn ×4 at 0.0633 0.8477 0.3654; neighbours 4 S at 2.32–2.44 Å
S ×4 at 0.2305 0.1683 0.6941; neighbours 2 Sn at 2.44 Å, 2 Ca at 2.95–2.96 Å
S ×4 at 0.4713 0.8117 0.6450; neighbours 1 Sn at 2.31 Å, 2 Ca at 2.88–2.92 Å
S ×4 at 0.4686 0.3480 0.5724; neighbours 1 Sn at 2.36 Å, 3 Ca at 2.90–3.07 Å
S ×4 at 0.1358 0.1139 0.4482; neighbours 2 Sn at 2.40–2.44 Å, 1 Ca at 2.90 Å
S ×4 at 0.0992 0.7884 0.2352; neighbours 1 Sn at 2.32 Å, 2 Ca at 2.80–3.26 Å
S ×4 at 0.1010 0.5964 0.4523; neighbours 1 Sn at 2.34 Å, 3 Ca at 2.76–2.99 Å
Volume 129.7 Å³ per formula unit, formation energy -1.157 eV/atom

La4Ru
Space group Fd-3m (No. 227), 40 atoms in the conventional cell, origin choice 2
Cell: a = 11.212 Å
La ×32 at 0.7601 0.7601 0.7601; neighbours 1 Ru at 2.62 Å, 12 La at 3.64–4.28 Å
Ru ×8 at 0.8750 0.8750 0.3750; neighbours 4 La at 2.62 Å
Volume 176.2 Å³ per formula unit, formation energy 0.281 eV/atom
Same arrangement of atoms: Pr4Os, Hf4Co, Th4Os, Lu4Rh

Ti2N2O
Space group P1 (No. 1), 40 atoms in the conventional cell
Cell: a = 6.815 Å, b = 7.962 Å, c = 8.424 Å, α = 68.13 °, β = 86.51 °, γ = 79.63 °
Ti ×1 at 0.0419 0.2258 0.4688; neighbours 5 N at 1.92–2.17 Å, 3 Ti at 2.80–2.89 Å
Ti ×1 at 0.9933 0.9860 0.9985; neighbours 2 O at 1.97–2.77 Å, 5 N at 2.02–2.19 Å, 1 Ti at 2.82 Å
Ti ×1 at 0.4866 0.8687 0.5426; neighbours 5 N at 2.03–2.46 Å, 2 O at 2.06–2.23 Å, 1 Ti at 2.75 Å
Ti ×1 at 0.9991 0.5139 0.9881; neighbours 4 N at 1.94–2.17 Å, 3 O at 1.99–2.18 Å, 4 Ti at 2.61–2.88 Å
Ti ×1 at 0.7050 0.7637 0.2504; neighbours 5 N at 1.90–2.29 Å, 1 O at 2.25 Å, 1 Ti at 2.90 Å
Ti ×1 at 0.3309 0.5473 0.7747; neighbours 4 N at 1.90–2.12 Å, 2 O at 1.93–2.23 Å, 2 Ti at 2.79–2.89 Å
Ti ×1 at 0.2591 0.8932 0.2738; neighbours 5 N at 2.00–2.22 Å, 2 O at 2.01–2.18 Å, 4 Ti at 2.69–2.82 Å
Ti ×1 at 0.7582 0.4793 0.7366; neighbours 4 N at 1.87–2.75 Å, 2 O at 1.91–2.02 Å, 2 Ti at 2.88 Å
Ti ×1 at 0.4844 0.1396 0.0375; neighbours 4 N at 1.98–2.43 Å, 2 O at 2.03–2.11 Å, 2 Ti at 2.78–2.82 Å
Ti ×1 at 0.4998 0.7809 0.9518; neighbours 5 N at 1.99–2.24 Å, 2 O at 2.11–2.36 Å, 1 Ti at 2.90 Å
Ti ×1 at 0.2632 0.4763 0.2198; neighbours 2 O at 1.93–2.06 Å, 4 N at 1.95–2.22 Å, 3 Ti at 2.63–2.87 Å
Ti ×1 at 0.7164 0.1065 0.7065; neighbours 2 O at 1.94–2.12 Å, 4 N at 1.97–2.12 Å
Ti ×1 at 0.4969 0.4628 0.4824; neighbours 5 N at 1.95–2.21 Å, 1 O at 2.08 Å, 1 Ti at 2.76 Å
Ti ×1 at 0.7428 0.3448 0.2030; neighbours 3 N at 1.91–2.06 Å, 3 O at 1.93–2.53 Å, 2 Ti at 2.61–2.89 Å
Ti ×1 at 0.2601 0.1952 0.7518; neighbours 2 O at 1.94–2.01 Å, 4 N at 1.99–2.31 Å, 2 Ti at 2.78 Å
Ti ×1 at 0.9955 0.7995 0.5296; neighbours 3 O at 1.83–2.72 Å, 4 N at 2.02–2.60 Å, 1 Ti at 2.69 Å
N ×1 at 0.7254 0.6255 0.4890; neighbours 5 Ti at 1.90–2.60 Å
N ×1 at 0.6953 0.9695 0.9741; neighbours 5 Ti at 1.98–2.29 Å
N ×1 at 0.7236 0.6055 0.0960; neighbours 4 Ti at 1.91–2.16 Å
N ×1 at 0.3096 0.6832 0.5358; neighbours 5 Ti at 1.90–2.22 Å
N ×1 at 0.2486 0.6580 0.9570; neighbours 1 N at 1.38 Å, 4 Ti at 2.04–2.17 Å
N ×1 at 0.5371 0.3294 0.7415; neighbours 6 Ti at 2.05–2.43 Å
N ×1 at 0.0412 0.3507 0.2247; neighbours 4 Ti at 1.92–2.06 Å
N ×1 at 0.7190 0.2860 0.4497; neighbours 4 Ti at 1.95–2.17 Å
N ×1 at 0.9627 0.8535 0.2764; neighbours 1 O at 1.45 Å, 4 Ti at 2.03–2.19 Å
N ×1 at 0.2893 0.9907 0.0058; neighbours 5 Ti at 2.02–2.16 Å
N ×1 at 0.5667 0.6561 0.7816; neighbours 4 Ti at 1.87–2.12 Å
N ×1 at 0.0774 0.7186 0.0305; neighbours 1 N at 1.38 Å, 3 Ti at 1.96–2.22 Å
N ×1 at 0.1763 0.9871 0.4803; neighbours 4 Ti at 1.93–2.16 Å
N ×1 at 0.9819 0.1542 0.7399; neighbours 5 Ti at 1.97–2.75 Å
N ×1 at 0.5220 0.9656 0.2855; neighbours 4 Ti at 1.95–2.03 Å
N ×1 at 0.2558 0.3512 0.4871; neighbours 4 Ti at 1.95–2.11 Å
O ×1 at 0.4501 0.0008 0.7142; neighbours 4 Ti at 1.94–2.12 Å
O ×1 at 0.9594 0.0507 0.2039; neighbours 1 N at 1.45 Å, 4 Ti at 1.97–2.72 Å
O ×1 at 0.7779 0.9311 0.5928; neighbours 3 Ti at 1.83–2.23 Å
O ×1 at 0.8223 0.3380 0.9724; neighbours 4 Ti at 1.91–2.77 Å
O ×1 at 0.4783 0.3255 0.1503; neighbours 3 Ti at 1.93–2.03 Å
O ×1 at 0.2295 0.3276 0.9162; neighbours 4 Ti at 1.93–2.18 Å
O ×1 at 0.4158 0.6668 0.2448; neighbours 5 Ti at 2.01–2.36 Å
O ×1 at 0.0016 0.5912 0.7345; neighbours 4 Ti at 1.89–2.23 Å
Volume 52.2 Å³ per formula unit, formation energy -1.702 eV/atom